Crystal structures (calculated, machine-learned potential, ±0.05 eV per atom)

### TbY2Ni6B6C3
Space group I4/mmm (No. 139), 36 atoms in the conventional cell
Cell: a = 3.524 Å, c = 31.324 Å
Tb ×2 at 0.5000 0.5000 0.0000; neighbours 4 C at 2.49 Å, 8 B at 2.90 Å, 8 Ni at 3.15 Å, 4 Tb at 3.52 Å
Y ×4 at 0.0000 0.0000 0.1667; neighbours 4 C at 2.49 Å, 8 B at 2.90 Å, 8 Ni at 3.15 Å, 4 Y at 3.52 Å
Ni ×8 at 0.0000 0.5000 0.0834; neighbours 4 B at 2.09 Å, 4 Ni at 2.49 Å, 2 Y at 3.15 Å, 2 Tb at 3.15 Å
Ni ×4 at 0.5000 0.0000 0.2500; neighbours 4 B at 2.09 Å, 4 Ni at 2.49 Å, 4 Y at 3.15 Å
B ×4 at 0.5000 0.5000 0.1193; neighbours 1 C at 1.48 Å, 4 Ni at 2.09 Å, 4 Y at 2.90 Å
B ×4 at 0.0000 0.0000 0.2861; neighbours 1 C at 1.48 Å, 4 Ni at 2.09 Å, 4 Y at 2.90 Å
B ×4 at 0.5000 0.5000 0.4526; neighbours 1 C at 1.48 Å, 4 Ni at 2.09 Å, 4 Tb at 2.90 Å
C ×2 at 0.5000 0.5000 0.5000; neighbours 2 B at 1.48 Å, 4 Tb at 2.49 Å
C ×4 at 0.5000 0.5000 0.1666; neighbours 2 B at 1.48 Å, 4 Y at 2.49 Å
Volume 194.5 Å³ per formula unit, formation energy -9.76 eV per formula unit

---

### TbYNi4B4C2
Space group P4/mmm (No. 123), 12 atoms in the conventional cell
Cell: a = 3.528 Å, c = 10.428 Å
Tb ×1 at 0.0000 0.0000 0.5000; neighbours 4 C at 2.49 Å, 8 B at 2.90 Å, 8 Ni at 3.15 Å, 4 Tb at 3.53 Å
Y ×1 at 0.5000 0.5000 0.0000; neighbours 4 C at 2.49 Å, 8 B at 2.90 Å, 8 Ni at 3.15 Å, 4 Y at 3.53 Å
Ni ×4 at 0.0000 0.5000 0.2498; neighbours 4 B at 2.09 Å, 4 Ni at 2.49 Å, 2 Y at 3.15 Å, 2 Tb at 3.15 Å
B ×2 at 0.5000 0.5000 0.3577; neighbours 1 C at 1.48 Å, 4 Ni at 2.09 Å, 4 Tb at 2.90 Å
B ×2 at 0.0000 0.0000 0.8579; neighbours 1 C at 1.48 Å, 4 Ni at 2.09 Å, 4 Y at 2.90 Å
C ×1 at 0.0000 0.0000 0.0000; neighbours 2 B at 1.48 Å, 4 Y at 2.49 Å
C ×1 at 0.5000 0.5000 0.5000; neighbours 2 B at 1.48 Å, 4 Tb at 2.49 Å
Volume 129.8 Å³ per formula unit, formation energy -6.46 eV per formula unit